# Crystal structures (calculated, ±0.05 eV per atom)

Ba3WO6
Space group Fm-3m (No. 225), 40 atoms in the conventional cell
Cell: a = 8.800 Å
Ba ×8; neighbours 12 O at 3.12 Å
Ba ×4; neighbours 6 O at 2.49 Å
W ×4; neighbours 6 O at 1.91 Å
O ×24; neighbours 1 W at 1.91 Å, 5 Ba at 2.49–3.12 Å
Volume 170.4 Å³ per formula unit, formation energy −28.48 eV per formula unit
Same arrangement of atoms: K3LuCl6, K3AlI6, Cs3SbI6, Rb3TlI6

---

MnP3O9
Space group P-1 (No. 2), 26 atoms in the conventional cell
Cell: a = 6.765 Å, b = 6.880 Å, c = 7.060 Å, α = 74.07 °, β = 85.73 °, γ = 89.94 °
Mn ×2; neighbours 6 O at 1.86–2.35 Å
P ×2; neighbours 4 O at 1.49–1.59 Å
P ×2; neighbours 4 O at 1.45–1.61 Å
P ×2; neighbours 4 O at 1.47–1.58 Å
O ×2; neighbours 1 P at 1.49 Å, 1 Mn at 1.91 Å
O ×2; neighbours 1 P at 1.50 Å, 1 Mn at 1.91 Å
O ×2; neighbours 2 P at 1.55–1.61 Å
O ×2; neighbours 1 P at 1.52 Å, 1 Mn at 1.86 Å
O ×2; neighbours 1 P at 1.52 Å, 2 Mn at 2.00–2.35 Å
O ×2; neighbours 2 P at 1.58 Å
O ×2; neighbours 2 P at 1.57–1.61 Å
O ×2; neighbours 1 P at 1.47 Å, 1 Mn at 2.04 Å
O ×2; neighbours 1 P at 1.45 Å
Volume 157.5 Å³ per formula unit, formation energy −30.15 eV per formula unit

---

Fe2S2O17
Space group P-1 (No. 2), 42 atoms in the conventional cell
Cell: a = 6.978 Å, b = 9.619 Å, c = 10.641 Å, α = 66.38 °, β = 82.32 °, γ = 80.37 °
Fe ×2; neighbours 6 O at 1.93–2.33 Å
Fe ×2; neighbours 5 O at 1.82–2.40 Å
S ×2; neighbours 4 O at 1.41–1.60 Å
S ×2; neighbours 4 O at 1.41–1.50 Å
O ×2; neighbours 1 S at 1.48 Å, 1 Fe at 1.93 Å
O ×2; neighbours 1 O at 1.48 Å, 1 S at 1.60 Å, 1 Fe at 2.40 Å
O ×2; neighbours 1 S at 1.46 Å, 1 Fe at 2.02 Å
O ×2; neighbours 1 S at 1.41 Å
O ×2; neighbours 1 S at 1.49 Å, 1 Fe at 1.94 Å
O ×2; neighbours 1 S at 1.50 Å, 1 Fe at 1.89 Å
O ×2; neighbours 1 S at 1.41 Å
O ×2; neighbours 1 S at 1.49 Å, 1 Fe at 1.95 Å
O ×2; neighbours 3 Fe at 1.82–1.95 Å
O ×2; neighbours 1 O at 1.24 Å
O ×2; neighbours 1 O at 1.48 Å, 1 Fe at 1.87 Å
O ×2; neighbours 1 O at 1.21 Å
O ×2; neighbours 1 O at 1.21 Å
O ×2; neighbours 2 O at 1.24–1.29 Å
O ×2; neighbours 1 O at 1.20 Å
O ×2; neighbours 1 O at 1.20 Å
O ×2; neighbours 1 O at 1.29 Å, 1 Fe at 2.33 Å
Volume 321.7 Å³ per formula unit, formation energy −17.07 eV per formula unit

---

CeNdHg2
Space group Fm-3m (No. 225), 16 atoms in the conventional cell
Cell: a = 7.572 Å
Ce ×4; neighbours 8 Hg at 3.28 Å, 6 Nd at 3.79 Å
Nd ×4; neighbours 8 Hg at 3.28 Å, 6 Ce at 3.79 Å
Hg ×8; neighbours 4 Nd at 3.28 Å, 4 Ce at 3.28 Å
Volume 108.5 Å³ per formula unit, formation energy −2.41 eV per formula unit
Same arrangement of atoms: CaAcHg2, PrSmZn2, LiGdTl2, CaAgHg2


# Crystal structure (±1.2 kcal/mol per atom)

### BaP2
Space group P2_1/c (No. 14), 18 atoms in the conventional cell
Cell: a = 6.344 Å, b = 12.102 Å, c = 7.655 Å, β = 126.68 °
Ba ×4 at 0.2740 0.1619 0.6706; neighbours 12 P at 3.21–3.93 Å, 7 Ba at 4.19–4.84 Å
Ba ×2 at 0.0000 0.5000 0.5000; neighbours 6 P at 3.21–3.24 Å, 8 Ba at 4.19–4.75 Å
P ×4 at 0.5661 0.3936 0.6959; neighbours 2 P at 2.20–2.25 Å, 5 Ba at 3.22–3.79 Å
P ×4 at 0.6791 0.1263 0.5346; neighbours 2 P at 2.21–2.25 Å, 5 Ba at 3.24–3.91 Å
P ×4 at 0.8264 0.2958 0.6553; neighbours 2 P at 2.20 Å, 5 Ba at 3.21–3.93 Å
Volume 78.6 Å³ per formula unit, formation energy -67 kcal/mol